# Reaction energies between solids at 0 K (calculated)

LaN + GdCl3 -> LaCl3 + GdN
Formation energies (kcal/mol): LaN −65; GdCl3 −243; LaCl3 −257; GdN −81.
ΔE = 1×(−257) + 1×(−81) − 1×(−65) − 1×(−243) = −30 ± 5 kcal/mol

3 ZnF2 + Nd2O3 -> 3 ZnO + 2 NdF3
Formation energies (kcal/mol): ZnF2 −184.6; Nd2O3 −431.8; ZnO −84.2; NdF3 −406.1.
ΔE = 3×(−84.2) + 2×(−406.1) − 3×(−184.6) − 1×(−431.8) ≈ −79 ± 5 kcal/mol